## Crystal structure (calculated, machine-learned potential, ±0.7 kcal/mol per atom)

Li11Co12P12O48
Space group P1 (No. 1), 83 atoms in the conventional cell
Cell: a = 7.497 Å, b = 11.066 Å, c = 11.109 Å, α = 69.26 °, β = 75.05 °, γ = 83.65 °
Li: neighbours 6 O at 1.98–2.27 Å
Co: neighbours 6 O at 1.92–2.26 Å
P: neighbours 4 O at 1.50–1.60 Å
O: neighbours 1 P at 1.50–1.60 Å, 0 to 2 Li at 1.98–2.27 Å, 1 to 2 Co at 1.92–2.26 Å
Volume 832.5 Å³ per formula unit, formation energy -4381 kcal/mol